## NiMnO3 polymorphs (calculated, ±7 meV/atom)

1) R-3, 46.8 Å³ per formula unit, relative energy 0 meV/atom; a = 4.891 Å, c = 13.549 Å
   Mn (0.000, 0.000, 0.157): 6 O at 1.88–1.92 Å
   Ni (0.333, 0.667, 0.021): 6 O at 1.99–2.11 Å
   O (0.982, 0.685, 0.245): 2 Mn at 1.88–1.92 Å, 2 Ni at 1.99–2.11 Å

2) C2/m, 51.6 Å³ per formula unit, relative energy 174 meV/atom; a = 9.340 Å, b = 3.795 Å, c = 6.539 Å, β = 117.2 °
   Mn (0.824, 0.000, 0.402): 6 O at 1.75–2.01 Å
   Ni (0.524, 0.000, 0.799): 5 O at 1.94–2.14 Å
   O (0.671, 0.000, 0.541): 3 Mn at 1.93–2.01 Å, 1 Ni at 2.14 Å
   O (0.976, 0.000, 0.294): 2 Mn at 1.86–2.01 Å, 2 Ni at 1.99 Å
   O (0.842, 0.500, 0.872): 1 Mn at 1.75 Å, 2 Ni at 1.94–1.96 Å

## MgNiMn5O12 polymorphs

A) P1, 197.1 Å³ per formula unit, relative energy 1 meV/atom
   Mg: 6 O at 2.05–2.16 Å
   Mn: 6 O at 1.85–1.98 Å, 0 to 1 Mn at 2.81 Å
   Ni: 6 O at 1.88–2.13 Å
   O: 2 to 3 Mn at 1.85–1.98 Å, 0 to 1 Ni at 1.88–2.13 Å, 0 to 1 Mg at 2.05–2.16 Å
B) Cm, 196.9 Å³ per formula unit, relative energy 0 meV/atom
   Mg: 6 O at 2.05–2.16 Å
   Mn: 6 O at 1.85–1.98 Å, 0 to 1 Mn at 2.81 Å
   Ni: 6 O at 1.88–2.13 Å
   O: 0 to 1 Ni at 1.88–2.13 Å, 2 to 3 Mn at 1.85–1.98 Å, 0 to 1 Mg at 2.05–2.16 Å
C) Cm, 197.8 Å³ per formula unit, relative energy 3 meV/atom
   Mg: 6 O at 2.08–2.13 Å
   Mn: 6 O at 1.84–2.21 Å, 0 to 1 Mn at 2.79–2.81 Å
   Ni: 6 O at 1.89–2.09 Å
   O: 0 to 1 Ni at 1.89–2.09 Å, 2 to 3 Mn at 1.84–2.21 Å, 0 to 1 Mg at 2.08–2.13 Å